## Crystal structures (computed, ±5 kJ/mol per atom)

### Ca2I4O13
Space group C2/c (No. 15), 76 atoms in the conventional cell
Cell: a = 13.206 Å, b = 6.309 Å, c = 15.075 Å, β = 104.71 °
Ca ×8 at 0.6424 0.8748 0.4063; neighbours 7 O at 2.30–2.64 Å
I ×8 at 0.7851 0.1005 0.6525; neighbours 3 O at 1.80 Å
I ×8 at 0.9274 0.8859 0.3877; neighbours 3 O at 1.81 Å
O ×8 at 0.8815 0.6580 0.3153; neighbours 1 I at 1.81 Å
O ×4 at 0.5000 0.9343 0.2500; neighbours 2 Ca at 2.64 Å
O ×8 at 0.6224 0.2361 0.3865; neighbours 1 I at 1.81 Å, 1 Ca at 2.31 Å
O ×8 at 0.6234 0.5962 0.2860; neighbours 1 I at 1.81 Å, 1 Ca at 2.49 Å
O ×8 at 0.7558 0.5626 0.4482; neighbours 1 I at 1.80 Å, 2 Ca at 2.30–2.46 Å
O ×8 at 0.8006 0.0027 0.3808; neighbours 1 I at 1.81 Å, 1 Ca at 2.36 Å
O ×8 at 0.5391 0.7258 0.4975; neighbours 1 I at 1.82 Å, 1 Ca at 2.36 Å
Volume 303.7 Å³ per formula unit, formation energy -1708 kJ/mol

---

### Ce5RuGe2
Space group Pnma (No. 62), 32 atoms in the conventional cell
Cell: a = 12.023 Å, b = 8.833 Å, c = 7.920 Å
Ce ×8 at 0.5700 0.4691 0.6896; neighbours 2 Ru at 2.73–3.02 Å, 3 Ge at 3.25–3.45 Å, 11 Ce at 3.41–4.96 Å
Ce ×4 at 0.5029 0.7500 0.9679; neighbours 4 Ge at 3.08–3.09 Å, 1 Ru at 3.16 Å, 10 Ce at 3.41–4.45 Å
Ce ×4 at 0.7058 0.7500 0.3663; neighbours 1 Ru at 2.77 Å, 4 Ge at 3.16–3.19 Å, 12 Ce at 3.60–4.42 Å
Ce ×4 at 0.7882 0.7500 0.8431; neighbours 2 Ru at 2.86–3.90 Å, 4 Ge at 3.14–3.17 Å, 12 Ce at 3.57–4.42 Å
Ge ×8 at 0.8291 0.4947 0.5746; neighbours 9 Ce at 3.08–3.45 Å
Ru ×4 at 0.5187 0.7500 0.5697; neighbours 8 Ce at 2.73–3.90 Å
Volume 210.3 Å³ per formula unit, formation energy -510 kJ/mol

---

### ZnSn2O4
Space group P1 (No. 1), 42 atoms in the conventional cell
Cell: a = 6.147 Å, b = 6.170 Å, c = 18.304 Å, α = 89.12 °, β = 85.64 °, γ = 60.49 °
Zn ×1 at 0.2883 0.8576 0.1255; neighbours 4 O at 1.94–2.22 Å
Zn ×1 at 0.6371 0.2117 0.3288; neighbours 4 O at 1.91–2.15 Å
Zn ×1 at 0.2595 0.3418 0.1918; neighbours 6 O at 2.03–2.30 Å
Zn ×1 at 0.4379 0.7937 0.6722; neighbours 5 O at 2.04–2.14 Å
Zn ×1 at 0.0223 0.0049 0.5660; neighbours 4 O at 1.95–2.26 Å
Zn ×1 at 0.7503 0.6231 0.8198; neighbours 6 O at 2.02–2.29 Å
Sn ×1 at 0.7553 0.3479 0.1767; neighbours 6 O at 2.01–2.12 Å
Sn ×1 at 0.9109 0.5769 0.3905; neighbours 5 O at 2.16–2.89 Å
Sn ×1 at 0.0225 0.4898 0.0315; neighbours 3 O at 2.12–2.29 Å
Sn ×1 at 0.7610 0.8498 0.1795; neighbours 6 O at 2.04–2.16 Å
Sn ×1 at 0.4758 0.0352 0.4929; neighbours 6 O at 2.02–2.13 Å
Sn ×1 at 0.7640 0.1275 0.6991; neighbours 3 O at 2.05–2.16 Å
Sn ×1 at 0.4813 0.5301 0.4959; neighbours 6 O at 2.03–2.10 Å
Sn ×1 at 0.2485 0.6257 0.8151; neighbours 6 O at 2.01–2.13 Å
Sn ×1 at 0.2891 0.8264 0.3175; neighbours 6 O at 2.14–2.91 Å
Sn ×1 at 0.2493 0.1274 0.8154; neighbours 6 O at 2.01–2.13 Å
Sn ×1 at 0.0724 0.4761 0.6219; neighbours 4 O at 2.11–2.53 Å
Sn ×1 at 0.7353 0.1255 0.9301; neighbours 3 O at 2.06–2.15 Å
O ×1 at 0.0845 0.2108 0.1094; neighbours 2 Zn at 1.94–2.29 Å, 2 Sn at 2.07–2.12 Å
O ×1 at 0.8974 0.5241 0.2346; neighbours 1 Zn at 2.03 Å, 3 Sn at 2.04–2.89 Å
O ×1 at 0.1005 0.6781 0.1167; neighbours 2 Zn at 1.97–2.30 Å, 2 Sn at 2.07–2.18 Å
O ×1 at 0.6584 0.6516 0.1055; neighbours 1 Zn at 1.99 Å, 3 Sn at 2.12–2.29 Å
O ×1 at 0.6042 0.9603 0.3826; neighbours 1 Zn at 1.91 Å, 3 Sn at 2.08–2.80 Å
O ×1 at 0.8867 0.0332 0.2418; neighbours 1 Zn at 2.03 Å, 3 Sn at 2.05–2.65 Å
O ×1 at 0.7109 0.1657 0.5166; neighbours 1 Zn at 1.96 Å, 2 Sn at 2.03 Å
O ×1 at 0.4035 0.9690 0.2238; neighbours 2 Sn at 2.04–2.14 Å, 2 Zn at 2.11–2.22 Å
O ×1 at 0.6152 0.4846 0.3853; neighbours 1 Zn at 1.93 Å, 3 Sn at 2.09–2.48 Å
O ×1 at 0.5987 0.1780 0.1261; neighbours 2 Sn at 2.01–2.04 Å, 1 Zn at 2.10 Å
O ×1 at 0.2331 0.4050 0.4882; neighbours 4 Sn at 2.02–2.58 Å
O ×1 at 0.4374 0.4851 0.2494; neighbours 2 Zn at 2.06–2.15 Å, 2 Sn at 2.08–2.20 Å
O ×1 at 0.5771 0.4834 0.7438; neighbours 2 Sn at 2.06–2.11 Å, 2 Zn at 2.14–2.23 Å
O ×1 at 0.7287 0.6626 0.5022; neighbours 3 Sn at 2.06–2.19 Å
O ×1 at 0.3138 0.6282 0.6036; neighbours 2 Zn at 2.04–2.26 Å, 2 Sn at 2.10 Å
O ×1 at 0.5754 0.9533 0.7432; neighbours 2 Sn at 2.05–2.11 Å, 2 Zn at 2.10–2.29 Å
O ×1 at 0.3958 0.8013 0.8684; neighbours 2 Sn at 2.02 Å, 1 Zn at 2.03 Å
O ×1 at 0.2415 0.8964 0.4758; neighbours 1 Zn at 1.95 Å, 3 Sn at 2.05–2.91 Å
O ×1 at 0.1196 0.9446 0.7479; neighbours 1 Zn at 2.11 Å, 3 Sn at 2.13–2.16 Å
O ×1 at 0.3091 0.0891 0.6021; neighbours 2 Zn at 2.06–2.21 Å, 2 Sn at 2.11 Å
O ×1 at 0.4061 0.2966 0.8700; neighbours 3 Sn at 2.05–2.15 Å
O ×1 at 0.9099 0.2918 0.8707; neighbours 2 Sn at 2.01–2.06 Å, 1 Zn at 2.03 Å
O ×1 at 0.1156 0.4450 0.7526; neighbours 3 Sn at 2.07–2.42 Å, 1 Zn at 2.23 Å
O ×1 at 0.9081 0.7950 0.8695; neighbours 2 Sn at 2.01–2.07 Å, 1 Zn at 2.02 Å
Volume 100.4 Å³ per formula unit, formation energy -1128 kJ/mol

---

### NaH2SeO4
Space group Cmc2_1 (No. 36), 64 atoms in the conventional cell
Cell: a = 6.828 Å, b = 11.072 Å, c = 9.517 Å
Na ×8 at 0.2618 0.8296 0.4281; neighbours 6 O at 2.32–2.44 Å
H ×8 at 0.2297 0.9167 0.9499; neighbours 1 O at 1.00 Å
H ×4 at 0.0000 0.1908 0.2062; neighbours 1 O at 0.97 Å
H ×4 at 0.0000 0.3265 0.1844; neighbours 1 O at 0.96 Å
Se ×4 at 0.0000 0.9394 0.1238; neighbours 3 O at 1.65–1.75 Å
Se ×4 at 0.0000 0.5927 0.2515; neighbours 4 O at 1.62–1.65 Å
O ×4 at 0.0000 0.7275 0.3215; neighbours 1 Se at 1.63 Å, 2 Na at 2.35 Å
O ×4 at 0.0000 0.5995 0.0813; neighbours 1 Se at 1.62 Å, 2 Na at 2.32 Å
O ×8 at 0.6965 0.0197 0.3054; neighbours 1 Se at 1.65 Å, 1 Na at 2.42 Å
O ×8 at 0.1935 0.8688 0.0355; neighbours 1 H at 1.00 Å, 1 Se at 1.75 Å, 1 Na at 2.44 Å
O ×4 at 0.0000 0.0745 0.0518; neighbours 1 Se at 1.65 Å, 2 Na at 2.39 Å
O ×4 at 0.0000 0.2665 0.2579; neighbours 2 H at 0.96 Å, 2 Na at 2.40 Å
Volume 89.9 Å³ per formula unit, formation energy -987 kJ/mol

---

### K3Mo12PO40
Space group P1 (No. 1), 112 atoms in the conventional cell
Cell: a = 11.512 Å, b = 11.526 Å, c = 11.528 Å, α = 90.07 °, β = 90.07 °, γ = 90.05 °
K: neighbours 12 O at 2.93–3.36 Å
Mo: neighbours 6 O at 1.68–2.45 Å
P: neighbours 4 O at 1.53 Å
O: neighbours 1 to 3 Mo at 1.68–2.45 Å, 0 to 1 K at 2.93–3.36 Å, 0 to 1 P at 1.53 Å
Volume 764.8 Å³ per formula unit, formation energy -11205 kJ/mol

---

### Sr6CoC2N7
Space group P2_12_12 (No. 18), 32 atoms in the conventional cell
Cell: a = 9.835 Å, b = 14.548 Å, c = 3.837 Å
Sr ×4 at 0.4287 0.8898 0.5602; neighbours 6 N at 2.59–3.07 Å
Sr ×4 at 0.0956 0.8361 0.9930; neighbours 6 N at 2.51–3.00 Å
Sr ×4 at 0.2463 0.5582 0.9436; neighbours 6 N at 2.57–3.10 Å
Co ×2 at 0.5000 0.5000 0.4790; neighbours 2 N at 1.82 Å
C ×4 at 0.2721 0.7210 0.3184; neighbours 2 N at 1.23 Å
N ×2 at 0.5000 0.0000 0.0642; neighbours 6 Sr at 2.57–2.61 Å
N ×4 at 0.1676 0.9463 0.5254; neighbours 1 Co at 1.82 Å, 5 Sr at 2.51–2.74 Å
N ×4 at 0.1695 0.6946 0.4744; neighbours 1 C at 1.23 Å, 5 Sr at 2.67–2.95 Å
N ×4 at 0.3659 0.7488 0.1333; neighbours 1 C at 1.23 Å, 5 Sr at 2.62–3.10 Å
Volume 274.5 Å³ per formula unit, formation energy -1207 kJ/mol

* * *

## CaI2O12 polymorphs (±7 meV/atom)

A) Cc, 291.9 Å³ per formula unit, energy above the lowest 0 meV/atom; a = 8.192 Å, b = 16.752 Å, c = 9.245 Å, β = 113.0 °
   Ca: 8 O at 2.30–3.08 Å
   I: 3 O at 1.79–1.81 Å
   O: 0 to 1 I at 1.79–1.81 Å, 0 to 1 Ca at 2.30–3.08 Å, 0 to 1 O at 1.20 Å
B) P1, 310.8 Å³ per formula unit, energy above the lowest 147 meV/atom; a = 7.343 Å, b = 7.345 Å, c = 12.842 Å, α = 101.6 °, β = 101.3 °, γ = 107.7 °
   Ca: 6 O at 2.20–3.08 Å
   I: 2 O at 1.87 Å
   O: 0 to 1 I at 1.87 Å, 0 to 1 Ca at 2.20–3.08 Å, 0 to 1 O at 1.21 Å
C) Fdd2, 246.5 Å³ per formula unit, energy above the lowest 147 meV/atom; a = 12.792 Å, b = 24.222 Å, c = 6.364 Å
   Ca: 8 O at 2.28–2.79 Å
   I: 5 O at 1.77–1.94 Å
   O: 0 to 2 I at 1.77–1.94 Å, 0 to 1 Ca at 2.28–2.79 Å, 0 to 1 O at 1.21 Å

* * *

## Crystal structures (±0.7 kcal/mol per atom)

CaI2O6
Space group P2_1/c (No. 14), 36 atoms in the conventional cell
Cell: a = 7.127 Å, b = 11.239 Å, c = 8.623 Å, β = 126.50 °
Ca ×4 at 0.7684 0.9014 0.9933; neighbours 8 O at 2.34–2.92 Å
I ×4 at 0.3141 0.7851 0.0527; neighbours 3 O at 1.80 Å
I ×4 at 0.2358 0.4256 0.9658; neighbours 3 O at 1.80–1.82 Å
O ×4 at 0.9766 0.0413 0.6711; neighbours 1 I at 1.80 Å, 1 Ca at 2.42 Å
O ×4 at 0.9459 0.7945 0.6232; neighbours 1 I at 1.80 Å, 1 Ca at 2.45 Å
O ×4 at 0.4544 0.7547 0.8022; neighbours 1 I at 1.81 Å, 1 Ca at 2.46 Å
O ×4 at 0.6230 0.9076 0.6527; neighbours 1 I at 1.82 Å, 1 Ca at 2.47 Å
O ×4 at 0.5266 0.6081 0.5932; neighbours 1 I at 1.80 Å, 2 Ca at 2.34–2.92 Å
O ×4 at 0.8837 0.1020 0.9770; neighbours 1 I at 1.80 Å, 2 Ca at 2.34–2.43 Å
Volume 138.8 Å³ per formula unit, formation energy -245 kcal/mol

Ca2I4O13
Space group P-1 (No. 2), 38 atoms in the conventional cell
Cell: a = 6.605 Å, b = 6.994 Å, c = 14.459 Å, α = 91.13 °, β = 90.01 °, γ = 117.48 °
Ca ×2 at 0.8054 0.8397 0.6011; neighbours 8 O at 2.30–3.01 Å
Ca ×2 at 0.4610 0.6576 0.9029; neighbours 7 O at 2.29–2.76 Å
I ×2 at 0.6097 0.9203 0.3513; neighbours 3 O at 1.80 Å
I ×2 at 0.1639 0.6158 0.1194; neighbours 3 O at 1.80–1.82 Å
I ×2 at 0.1330 0.4657 0.6079; neighbours 3 O at 1.79–1.83 Å
I ×2 at 0.1796 0.0257 0.8917; neighbours 3 O at 1.81–1.83 Å
O ×2 at 0.3791 0.4455 0.6545; neighbours 1 I at 1.83 Å, 1 Ca at 3.01 Å
O ×2 at 0.4495 0.0341 0.8567; neighbours 1 I at 1.83 Å, 1 Ca at 2.76 Å
O ×2 at 0.6594 0.7012 0.7551; neighbours 2 Ca at 2.46 Å
O ×2 at 0.4634 0.8611 0.6357; neighbours 1 I at 1.81 Å, 1 Ca at 2.38 Å
O ×2 at 0.1000 0.6242 0.9104; neighbours 1 I at 1.82 Å, 1 Ca at 2.29 Å
O ×2 at 0.1287 0.9393 0.7130; neighbours 1 I at 1.81 Å, 1 Ca at 2.50 Å
O ×2 at 0.7933 0.4545 0.7660; neighbours 1 I at 1.80 Å
O ×2 at 0.2369 0.0410 0.5413; neighbours 1 I at 1.80 Å, 2 Ca at 2.30–2.68 Å
O ×2 at 0.6545 0.4645 0.9459; neighbours 1 I at 1.80 Å, 2 Ca at 2.34–2.36 Å
O ×2 at 0.9113 0.2003 0.6296; neighbours 1 I at 1.79 Å, 1 Ca at 2.31 Å
O ×2 at 0.2140 0.2885 0.8620; neighbours 1 I at 1.81 Å, 1 Ca at 2.39 Å
O ×2 at 0.8116 0.5494 0.5146; neighbours 1 I at 1.82 Å, 1 Ca at 2.38 Å
O ×2 at 0.7607 0.9417 0.9845; neighbours 1 I at 1.82 Å, 1 Ca at 2.35 Å
Volume 296.2 Å³ per formula unit, formation energy -408 kcal/mol

CaI2O4
Space group P2_1/c (No. 14), 14 atoms in the conventional cell
Cell: a = 3.726 Å, b = 9.433 Å, c = 7.103 Å, β = 100.07 °
Ca ×2 at 0.5000 0.5000 0.0000; neighbours 6 O at 2.36–2.42 Å
I ×4 at 0.2324 0.8725 0.8769; neighbours 3 O at 1.92–2.36 Å
O ×4 at 0.9680 0.3606 0.8917; neighbours 1 I at 1.93 Å, 2 Ca at 2.39–2.42 Å
O ×4 at 0.4620 0.0467 0.8228; neighbours 2 I at 1.92–2.36 Å, 1 Ca at 2.36 Å
Volume 122.9 Å³ per formula unit, formation energy -174 kcal/mol

CaI2O12
Space group P1 (No. 1), 30 atoms in the conventional cell
Cell: a = 7.343 Å, b = 7.345 Å, c = 12.842 Å, α = 101.55 °, β = 101.30 °, γ = 107.70 °
Ca ×1 at 0.3601 0.8602 0.5012; neighbours 6 O at 2.20–3.08 Å
Ca ×1 at 0.1074 0.1080 0.0012; neighbours 6 O at 2.20–3.07 Å
I ×1 at 0.2647 0.3433 0.2806; neighbours 2 O at 1.87 Å
I ×1 at 0.0635 0.9860 0.7217; neighbours 2 O at 1.87 Å
I ×1 at 0.5925 0.0146 0.7807; neighbours 2 O at 1.87 Å
I ×1 at 0.2348 0.8135 0.2217; neighbours 2 O at 1.87 Å
O ×1 at 0.3043 0.6028 0.3620; neighbours 1 I at 1.89 Å, 1 Ca at 2.20 Å
O ×1 at 0.2428 0.9472 0.6403; neighbours 1 I at 1.89 Å, 1 Ca at 2.20 Å
O ×1 at 0.8507 0.0519 0.8621; neighbours 1 I at 1.89 Å, 1 Ca at 2.20 Å
O ×1 at 0.1940 0.9915 0.1402; neighbours 1 I at 1.89 Å, 1 Ca at 2.20 Å
O ×1 at 0.6017 0.3801 0.0918; neighbours 1 O at 1.21 Å
O ×1 at 0.2956 0.5126 0.8966; neighbours 1 O at 1.21 Å
O ×1 at 0.6290 0.3532 0.5945; neighbours 1 O at 1.21 Å
O ×1 at 0.7605 0.0418 0.4015; neighbours 1 O at 1.21 Å
O ×1 at 0.3019 0.9934 0.3613; neighbours 1 I at 1.87 Å, 1 Ca at 2.24 Å
O ×1 at 0.6325 0.9399 0.6411; neighbours 1 I at 1.87 Å, 1 Ca at 2.24 Å
O ×1 at 0.2423 0.0528 0.8613; neighbours 1 I at 1.87 Å, 1 Ca at 2.24 Å
O ×1 at 0.1891 0.3820 0.1410; neighbours 1 I at 1.87 Å, 1 Ca at 2.24 Å
O ×1 at 0.2361 0.5048 0.5970; neighbours 1 O at 1.21 Å, 1 Ca at 3.07 Å
O ×1 at 0.9062 0.6490 0.4051; neighbours 1 O at 1.21 Å, 1 Ca at 3.08 Å
O ×1 at 0.7521 0.9889 0.0974; neighbours 1 O at 1.21 Å, 1 Ca at 3.07 Å
O ×1 at 0.9035 0.6547 0.9043; neighbours 1 O at 1.21 Å, 1 Ca at 3.07 Å
O ×1 at 0.7761 0.1868 0.3685; neighbours 1 O at 1.21 Å
O ×1 at 0.8071 0.4077 0.6300; neighbours 1 O at 1.21 Å
O ×1 at 0.4421 0.5253 0.8652; neighbours 1 O at 1.21 Å
O ×1 at 0.6562 0.5585 0.1270; neighbours 1 O at 1.21 Å
O ×1 at 0.5796 0.9517 0.0520; neighbours 1 O at 1.21 Å
O ×1 at 0.9153 0.5280 0.9495; neighbours 1 O at 1.21 Å
O ×1 at 0.2012 0.3321 0.5527; neighbours 1 O at 1.21 Å
O ×1 at 0.7791 0.6598 0.4504; neighbours 1 O at 1.21 Å
Volume 310.8 Å³ per formula unit, formation energy -161 kcal/mol

* * *

## Solid-state reactions, energies at 0 K

3 CaI2 + 2 LuN → Ca3N2 + 2 LuI3
Formation energies (kcal/mol): CaI2 -128.4; LuN -92.4; Ca3N2 -97.2; LuI3 -133.3.
ΔE = 1×(-97.2) + 2×(-133.3) − 3×(-128.4) − 2×(-92.4) ≈ 206 ± 10 kcal/mol

Sc2Te3 + La2O3 → Sc2O3 + La2Te3
Formation energies (kcal/mol): Sc2Te3 -165; La2O3 -428; Sc2O3 -459; La2Te3 -211.
ΔE = 1×(-459) + 1×(-211) − 1×(-165) − 1×(-428) = -77 ± 7 kcal/mol

2 Sc2Te3 + 3 ZrS2 → 2 Sc2S3 + 3 ZrTe2
Formation energies (kcal/mol): Sc2Te3 -165.0; ZrS2 -120.6; Sc2S3 -255.4; ZrTe2 -71.0.
ΔE = 2×(-255.4) + 3×(-71.0) − 2×(-165.0) − 3×(-120.6) ≈ -32 ± 13 kcal/mol

Mg3N2 + 3 ZnF2 → 3 MgF2 + Zn3N2
Formation energies (kcal/mol): Mg3N2 -104.6; ZnF2 -184.6; MgF2 -269.4; Zn3N2 -5.5.
ΔE = 3×(-269.4) + 1×(-5.5) − 1×(-104.6) − 3×(-184.6) ≈ -155 ± 11 kcal/mol

Y2Se3 + 2 NdN → 2 YN + Nd2Se3
Formation energies (kcal/mol): Y2Se3 -253; NdN -73; YN -89; Nd2Se3 -254.
ΔE = 2×(-89) + 1×(-254) − 1×(-253) − 2×(-73) = -33 ± 7 kcal/mol

3 CaF2 + 2 NdI3 → 3 CaI2 + 2 NdF3
Formation energies (kcal/mol): CaF2 -294.6; NdI3 -141.9; CaI2 -128.4; NdF3 -406.1.
ΔE = 3×(-128.4) + 2×(-406.1) − 3×(-294.6) − 2×(-141.9) ≈ -30 ± 3 kcal/mol

4 YCl3 + 3 HfF4 → 4 YF3 + 3 HfCl4
Formation energies (kcal/mol): YCl3 -243.29; HfF4 -463.94; YF3 -414.50; HfCl4 -239.75.
ΔE = 4×(-414.50) + 3×(-239.75) − 4×(-243.29) − 3×(-463.94) ≈ -12 ± 5 kcal/mol

2 AgBr + BeTe → Ag2Te + BeBr2
Formation energies (kcal/mol): AgBr -22.4; BeTe -25.8; Ag2Te -7.9; BeBr2 -84.7.
ΔE = 1×(-7.9) + 1×(-84.7) − 2×(-22.4) − 1×(-25.8) ≈ -22 ± 4 kcal/mol